## Relaxed crystal structure (computed, ±3 kJ/mol per atom)

Lu2S3
Space group R-3c (No. 167), 30 atoms in the conventional cell
Cell: a = 6.705 Å, c = 18.102 Å
Lu ×12 at 0.6667 0.3333 0.6828; neighbours 6 S at 2.64–2.72 Å
S ×18 at 0.9702 0.6369 0.5833; neighbours 4 Lu at 2.64–2.72 Å
Volume 117.5 Å³ per formula unit, formation energy -1128 kJ/mol
Same arrangement of atoms: In2S3, Pa2S3, Rh2O3, Ho2S3